# Relaxed crystal structure (computed, machine-learned potential, ±0.7 kcal/mol per atom)

BiTaO4
Space group Pnna (No. 52), 24 atoms in the conventional cell
Cell: a = 5.629 Å, b = 11.743 Å, c = 4.955 Å
Ta ×4 at 0.3588 0.7500 0.7500
Bi ×4 at 0.2500 0.0000 0.2210
O ×8 at 0.5858 0.0974 0.0862
O ×8 at 0.6393 0.8048 0.5058
Volume 81.9 Å³ per formula unit, formation energy -327 kcal/mol